# Relaxed crystal structure (calculated, ±0.05 eV/atom)

### H3ClO5
Space group P1 (No. 1), 36 atoms in the conventional cell
Cell: a = 5.753 Å, b = 7.004 Å, c = 8.624 Å, α = 87.59 °, β = 89.15 °, γ = 88.94 °
H ×1 at 0.0712 0.0465 0.8654
H ×1 at 0.8341 0.1275 0.7877
H ×1 at 0.0826 0.2195 0.7353
H ×1 at 0.8550 0.3630 0.3791
H ×1 at 0.9816 0.1781 0.3052
H ×1 at 0.9965 0.3865 0.2158
H ×1 at 0.6209 0.8356 0.0848
H ×1 at 0.4891 0.6746 0.1916
H ×1 at 0.5701 0.8704 0.2651
H ×1 at 0.6308 0.6730 0.5950
H ×1 at 0.5319 0.6055 0.7680
H ×1 at 0.5142 0.8271 0.7083
Cl ×1 at 0.4903 0.3261 0.0738
Cl ×1 at 0.4937 0.1935 0.5788
Cl ×1 at 0.9927 0.7012 0.9339
Cl ×1 at 0.9931 0.8183 0.4306
O ×1 at 0.5027 0.4463 0.2080
O ×1 at 0.5429 0.0717 0.7176
O ×1 at 0.9920 0.5729 0.8112
O ×1 at 0.9542 0.9497 0.2976
O ×1 at 0.5046 0.4467 0.9349
O ×1 at 0.4790 0.0784 0.4474
O ×1 at 0.0084 0.6038 0.0825
O ×1 at 0.9963 0.9229 0.5691
O ×1 at 0.2758 0.2271 0.0792
O ×1 at 0.6811 0.3266 0.5600
O ×1 at 0.7787 0.8176 0.9297
O ×1 at 0.1998 0.7095 0.4092
O ×1 at 0.1839 0.8326 0.9138
O ×1 at 0.7944 0.6898 0.4377
O ×1 at 0.6820 0.1933 0.0797
O ×1 at 0.2805 0.2976 0.6044
O ×1 at 0.9889 0.1631 0.8224
O ×1 at 0.9893 0.3195 0.3177
O ×1 at 0.5076 0.8162 0.1727
O ×1 at 0.5098 0.6928 0.6774
Volume 86.8 Å³ per formula unit, formation energy -0.507 eV/atom